# Crystal structures (computed, ±0.03 eV per atom)

### LaAlO3
Space group P-1 (No. 2), 30 atoms in the conventional cell
Cell: a = 6.772 Å, b = 6.838 Å, c = 9.670 Å, α = 70.47 °, β = 82.86 °, γ = 77.93 °
La ×2 at 0.2413 0.2443 0.9989
La ×2 at 0.4102 0.7857 0.3607
La ×2 at 0.9369 0.5834 0.6663
Al ×2 at 0.4111 0.6609 0.7108
Al ×2 at 0.2772 0.7699 0.9868
Al ×2 at 0.9346 0.9761 0.3014
O ×2 at 0.6068 0.1534 0.8925
O ×2 at 0.2754 0.4557 0.7416
O ×2 at 0.0495 0.7254 0.4069
O ×2 at 0.6064 0.5936 0.5887
O ×2 at 0.8827 0.4125 0.9329
O ×2 at 0.4778 0.6902 0.8695
O ×2 at 0.1423 0.1095 0.2643
O ×2 at 0.2673 0.8995 0.6043
O ×2 at 0.8512 0.9906 0.1329
Volume 68.7 Å³ per formula unit, formation energy -18.18 eV per formula unit

### Li2Mn3B3O9
Space group P1 (No. 1), 68 atoms in the conventional cell
Cell: a = 6.147 Å, b = 8.038 Å, c = 14.341 Å, α = 89.83 °, β = 78.01 °, γ = 89.20 °
Li: neighbours 4 O at 1.83–2.10 Å
Mn: neighbours 5 to 6 O at 1.88–2.57 Å
B: neighbours 3 O at 1.34–1.41 Å
O: neighbours 1 B at 1.34–1.41 Å, 0 to 2 Li at 1.83–2.10 Å, 1 to 2 Mn at 1.88–2.57 Å
Volume 173.3 Å³ per formula unit, formation energy -40.61 eV per formula unit

### Na5Zn3SnP3S3O24
Space group P1 (No. 1), 117 atoms in the conventional cell
Cell: a = 8.764 Å, b = 8.767 Å, c = 21.601 Å, α = 89.94 °, β = 88.93 °, γ = 60.08 °
Na: neighbours 6 to 8 O at 2.24–3.04 Å
Zn: neighbours 5 to 6 O at 1.91–2.34 Å
Sn: neighbours 6 O at 1.96–2.14 Å
P: neighbours 4 O at 1.49–1.58 Å
S: neighbours 4 O at 1.44–1.51 Å
O: neighbours 0 to 1 S at 1.44–1.51 Å, 0 to 1 Zn at 1.91–2.34 Å, 0 to 3 Na at 2.24–3.04 Å, 0 to 1 P at 1.49–1.58 Å, 0 to 1 Sn at 1.96–2.14 Å
Volume 479.4 Å³ per formula unit, formation energy -82.57 eV per formula unit

### Ca2Fe2Si3O12
Space group I4_1/acd (No. 142), 152 atoms in the conventional cell, origin choice 2
Cell: a = 12.009 Å, c = 11.518 Å
Ca ×16 at 0.6248 0.0000 0.7500
Fe ×16 at 0.5000 0.0000 0.5000
Si ×16 at 0.7500 0.1239 0.5000
Si ×8 at 0.5000 0.7500 0.8750
O ×32 at 0.2075 0.2120 0.0997
O ×32 at 0.7110 0.9063 0.2997
O ×32 at 0.8983 0.7950 0.2096
Volume 207.6 Å³ per formula unit, formation energy -48.97 eV per formula unit